# Crystal structure (calculated, ±1.2 kcal/mol per atom)

### Ti2NiIn
Space group F-43m (No. 216), 16 atoms in the conventional cell
Cell: a = 6.365 Å
Ti ×4 at 0.0000 0.5000 0.5000; neighbours 4 Ti at 2.76 Å, 4 In at 2.76 Å, 6 Ni at 3.18 Å
Ti ×4 at 0.7500 0.7500 0.2500; neighbours 4 Ni at 2.76 Å, 4 Ti at 2.76 Å, 6 In at 3.18 Å
In ×4 at 0.2500 0.2500 0.7500; neighbours 10 Ti at 2.76–3.18 Å, 4 Ni at 2.76 Å
Ni ×4 at 0.0000 0.5000 0.0000; neighbours 4 In at 2.76 Å, 10 Ti at 2.76–3.18 Å
Volume 64.5 Å³ per formula unit, formation energy -10 kcal/mol
Same arrangement of atoms: Ru2AgAs, Mn2NiSi, Ti2CoIn, Li2ZnGa